# Crystal structures (calculated, ±1.2 kcal/mol per atom)

Y4Co4Ga
Space group C2/m (No. 12), 18 atoms in the conventional cell
Cell: a = 10.145 Å, b = 4.087 Å, c = 8.897 Å, β = 110.18 °
Y ×4; neighbours 6 Co at 2.85–2.97 Å, 3 Ga at 3.21–3.27 Å, 8 Y at 3.47–4.09 Å
Y ×4; neighbours 7 Co at 2.88–3.05 Å, 1 Ga at 3.21 Å, 9 Y at 3.47–4.09 Å
Ga ×2; neighbours 4 Co at 2.52 Å, 8 Y at 3.21–3.27 Å
Co ×4; neighbours 2 Co at 2.32–2.94 Å, 2 Ga at 2.52 Å, 6 Y at 2.85–2.97 Å
Co ×4; neighbours 2 Co at 2.30–2.32 Å, 7 Y at 2.88–3.05 Å
Volume 173.1 Å³ per formula unit, formation energy -68 kcal/mol

MgCuHo2Si4O12
Space group Cm (No. 8), 40 atoms in the conventional cell
Cell: a = 7.282 Å, b = 13.724 Å, c = 5.103 Å, β = 101.21 °
Ho ×4; neighbours 7 O at 2.22–3.02 Å
Mg ×2; neighbours 5 O at 2.00–2.37 Å
Cu ×2; neighbours 2 O at 2.08 Å
Si ×4; neighbours 4 O at 1.60–1.65 Å
Si ×4; neighbours 4 O at 1.60–1.66 Å
O ×4; neighbours 1 Si at 1.63 Å, 1 Cu at 2.08 Å, 1 Mg at 2.14 Å, 1 Ho at 2.34 Å
O ×4; neighbours 1 Si at 1.60 Å, 1 Mg at 2.00 Å, 1 Ho at 2.22 Å
O ×2; neighbours 2 Si at 1.66 Å, 1 Mg at 2.37 Å
O ×2; neighbours 2 Si at 1.65 Å
O ×4; neighbours 1 Si at 1.60 Å, 2 Ho at 2.30 Å
O ×4; neighbours 1 Si at 1.60 Å, 2 Ho at 2.29–2.44 Å
O ×4; neighbours 2 Si at 1.63 Å, 1 Ho at 3.02 Å
Volume 250.1 Å³ per formula unit, formation energy -1408 kcal/mol

Sm2S2F
Space group C2/m (No. 12), 10 atoms in the conventional cell
Cell: a = 8.225 Å, b = 4.780 Å, c = 8.113 Å, β = 110.09 °
Sm ×4; neighbours 1 F at 2.24 Å, 4 S at 2.76–2.88 Å
S ×4; neighbours 4 Sm at 2.76–2.88 Å
F ×2; neighbours 2 Sm at 2.24 Å
Volume 149.8 Å³ per formula unit, formation energy -306 kcal/mol

K2Ag4S3
Space group C2/m (No. 12), 36 atoms in the conventional cell
Cell: a = 17.298 Å, b = 4.250 Å, c = 11.458 Å, β = 108.23 °
K ×4; neighbours 6 S at 3.27–3.31 Å
K ×4; neighbours 6 S at 3.08–3.32 Å
Ag ×4; neighbours 3 S at 2.54–2.58 Å
Ag ×4; neighbours 3 S at 2.46–2.65 Å
Ag ×4; neighbours 3 S at 2.52–2.67 Å
Ag ×4; neighbours 4 S at 2.49–3.15 Å
S ×4; neighbours 6 Ag at 2.58–2.72 Å, 3 K at 3.30 Å
S ×4; neighbours 4 Ag at 2.46–3.15 Å, 4 K at 3.08–3.31 Å
S ×4; neighbours 3 Ag at 2.52–2.54 Å, 5 K at 3.27–3.32 Å
Volume 200.0 Å³ per formula unit, formation energy -122 kcal/mol

* * *

# Crystal structures (±0.05 eV per atom)

CuH8Cl2O10
Space group Pbca (No. 61), 84 atoms in the conventional cell
Cell: a = 7.161 Å, b = 12.662 Å, c = 9.443 Å
Cu ×4 at 0.5000 0.5000 0.5000
H ×8 at 0.7757 0.3780 0.5385
H ×8 at 0.6199 0.3458 0.6498
H ×8 at 0.5160 0.6432 0.6940
H ×8 at 0.6062 0.5387 0.7567
Cl ×8 at 0.6540 0.1619 0.4308
O ×8 at 0.6408 0.3757 0.5553
O ×8 at 0.5811 0.5781 0.6704
O ×8 at 0.7327 0.0611 0.3743
O ×8 at 0.5694 0.2159 0.3053
O ×8 at 0.4996 0.1355 0.5271
Volume 214.1 Å³ per formula unit, formation energy −14.89 eV per formula unit

---

SbCl4F
Space group I-4 (No. 82), 48 atoms in the conventional cell
Cell: a = 12.712 Å, c = 7.775 Å
Sb ×8 at 0.0484 0.7246 0.2210
Cl ×8 at 0.0383 0.7271 0.5151
Cl ×8 at 0.7896 0.1980 0.2061
Cl ×8 at 0.8675 0.0591 0.8162
Cl ×8 at 0.9577 0.3286 0.9391
F ×8 at 0.3769 0.9199 0.7586
Volume 157.0 Å³ per formula unit, formation energy −6.86 eV per formula unit
Same arrangement of atoms: TaCl4F

---

Sc2Al
Space group P6_3/mmc (No. 194), 6 atoms in the conventional cell
Cell: a = 4.871 Å, c = 6.155 Å
Sc ×2 at 0.0000 0.0000 0.0000
Sc ×2 at 0.3333 0.6667 0.7500
Al ×2 at 0.3333 0.6667 0.2500
Volume 63.2 Å³ per formula unit, formation energy −1.12 eV per formula unit
Same arrangement of atoms: Pr2Tl, Gd2In, Ti2Ga, Dy2Tl

---

LiFeO3
Space group Pnna (No. 52), 20 atoms in the conventional cell
Cell: a = 4.791 Å, b = 4.755 Å, c = 7.890 Å
Li ×4 at 0.7500 0.5000 0.6946
Fe ×4 at 0.7500 0.5000 0.0959
O ×4 at 0.9018 0.2500 0.2500
O ×8 at 0.9284 0.1988 0.5787
Volume 44.9 Å³ per formula unit, formation energy −7.16 eV per formula unit